## Relaxed crystal structures (calculated, ±5 kJ/mol per atom)

### CeMoO2
Space group I-4m2 (No. 119), 32 atoms in the conventional cell
Cell: a = 6.143 Å, c = 12.052 Å
Ce ×8 at 0.5000 0.2529 0.3722
Mo ×8 at 0.0000 0.7193 0.3389
O ×8 at 0.2079 0.5000 0.4292
O ×8 at 0.0000 0.2112 0.6728
Volume 56.8 Å³ per formula unit, formation energy -812 kJ/mol
Same arrangement of atoms: CdMoO2, CaWO2, LaMoO2, SrWO2

### Ce2Mo4O15
Space group P-1 (No. 2), 42 atoms in the conventional cell
Cell: a = 7.313 Å, b = 7.490 Å, c = 11.888 Å, α = 88.65 °, β = 81.92 °, γ = 85.79 °
Ce ×2 at 0.7229 0.3960 0.2228
Ce ×2 at 0.8230 0.9006 0.7765
Mo ×2 at 0.7840 0.4200 0.8733
Mo ×2 at 0.0723 0.7547 0.4751
Mo ×2 at 0.5949 0.6707 0.5322
Mo ×2 at 0.7269 0.9180 0.1275
O ×2 at 0.1538 0.7872 0.1927
O ×2 at 0.5604 0.5019 0.8534
O ×2 at 0.8038 0.8911 0.9827
O ×2 at 0.2082 0.6118 0.9815
O ×2 at 0.7521 0.7096 0.1964
O ×2 at 0.4663 0.8324 0.4730
O ×2 at 0.9120 0.2554 0.3784
O ×2 at 0.4100 0.5143 0.5937
O ×2 at 0.2088 0.5752 0.4120
O ×2 at 0.6087 0.7534 0.6692
O ×2 at 0.0621 0.4107 0.1816
O ×2 at 0.1637 0.2802 0.5490
O ×2 at 0.8520 0.0845 0.1863
O ×2 at 0.8628 0.0431 0.5915
O ×2 at 0.5052 0.9982 0.8534
Volume 321.5 Å³ per formula unit, formation energy -5069 kJ/mol

### CeMo5O8
Space group P2_1/c (No. 14), 56 atoms in the conventional cell
Cell: a = 7.569 Å, b = 8.992 Å, c = 9.877 Å, β = 109.35 °
Ce ×4 at 0.7613 0.4987 0.0356
Mo ×4 at 0.1068 0.1154 0.9850
Mo ×4 at 0.8833 0.1167 0.1759
Mo ×4 at 0.6750 0.1280 0.8849
Mo ×4 at 0.3096 0.1309 0.7994
Mo ×4 at 0.4983 0.1220 0.0840
O ×4 at 0.8979 0.9939 0.3472
O ×4 at 0.5001 0.2181 0.4352
O ×4 at 0.4865 0.9980 0.7326
O ×4 at 0.8936 0.2460 0.5148
O ×4 at 0.2966 0.2418 0.6134
O ×4 at 0.7025 0.2431 0.7102
O ×4 at 0.1073 0.2338 0.3297
O ×4 at 0.8824 0.0051 0.8282
Volume 158.6 Å³ per formula unit, formation energy -2983 kJ/mol

### CeMo2SbO9
Space group C2/c (No. 15), 104 atoms in the conventional cell
Cell: a = 13.079 Å, b = 14.453 Å, c = 10.900 Å, β = 123.54 °
Ce ×4 at 0.0000 0.6740 0.2500
Ce ×4 at 0.0000 0.1238 0.2500
Sb ×8 at 0.1339 0.5148 0.0371
Mo ×8 at 0.6549 0.3942 0.5291
Mo ×8 at 0.7484 0.3140 0.1982
O ×8 at 0.5768 0.4817 0.4016
O ×8 at 0.0859 0.7884 0.4442
O ×8 at 0.6439 0.4135 0.6815
O ×8 at 0.1905 0.5917 0.4281
O ×8 at 0.1417 0.8394 0.0135
O ×8 at 0.8772 0.2633 0.2184
O ×8 at 0.1824 0.7351 0.2573
O ×8 at 0.7950 0.4210 0.3040
O ×8 at 0.0179 0.5561 0.0994
Volume 214.7 Å³ per formula unit, formation energy -2905 kJ/mol

### Ce2Mo6TeO45
Space group P1 (No. 1), 54 atoms in the conventional cell
Cell: a = 9.478 Å, b = 9.602 Å, c = 9.718 Å, α = 95.91 °, β = 112.90 °, γ = 94.32 °
Ce ×1 at 0.2329 0.1219 0.2579
Ce ×1 at 0.7677 0.8794 0.7389
Te ×1 at 0.0017 0.9991 0.4993
Mo ×1 at 0.1766 0.8100 0.3378
Mo ×1 at 0.8283 0.1901 0.6606
Mo ×1 at 0.8052 0.8388 0.1553
Mo ×1 at 0.1992 0.1588 0.8436
Mo ×1 at 0.6197 0.9873 0.3289
Mo ×1 at 0.3831 0.0117 0.6683
O ×1 at 0.6898 0.5648 0.3499
O ×1 at 0.3139 0.4270 0.6529
O ×1 at 0.9781 0.9902 0.6867
O ×1 at 0.0243 0.0090 0.3114
O ×1 at 0.3707 0.3638 0.2022
O ×1 at 0.6308 0.6277 0.7968
O ×1 at 0.2859 0.2820 0.4179
O ×1 at 0.7205 0.7157 0.5839
O ×1 at 0.4856 0.1106 0.2787
O ×1 at 0.5174 0.8880 0.7188
O ×1 at 0.6674 0.6997 0.0902
O ×1 at 0.3397 0.2960 0.9120
O ×1 at 0.6737 0.0134 0.5438
O ×1 at 0.3300 0.9872 0.4546
O ×1 at 0.8263 0.8646 0.3858
O ×1 at 0.1768 0.1344 0.6125
O ×1 at 0.9978 0.2850 0.1594
O ×1 at 0.0330 0.6123 0.8958
O ×1 at 0.6472 0.4252 0.8745
O ×1 at 0.3439 0.5665 0.1258
O ×1 at 0.6868 0.9867 0.1675
O ×1 at 0.3154 0.0110 0.8290
O ×1 at 0.3665 0.4271 0.5605
O ×1 at 0.6345 0.5712 0.4406
O ×1 at 0.2805 0.4527 0.1391
O ×1 at 0.7159 0.5375 0.8638
O ×1 at 0.9753 0.7265 0.2421
O ×1 at 0.0295 0.2727 0.7565
O ×1 at 0.1457 0.8604 0.5351
O ×1 at 0.8582 0.1392 0.4627
O ×1 at 0.5123 0.8299 0.2849
O ×1 at 0.4912 0.1690 0.7148
O ×1 at 0.2846 0.6766 0.3807
O ×1 at 0.7216 0.3245 0.6186
O ×1 at 0.1997 0.8812 0.1841
O ×1 at 0.8043 0.1192 0.8148
O ×1 at 0.8453 0.8779 0.9989
O ×1 at 0.1560 0.1195 0.9979
O ×1 at 0.0127 0.4813 0.4488
O ×1 at 0.0003 0.5311 0.5622
O ×1 at 0.8692 0.2358 0.1627
O ×1 at 0.0273 0.7272 0.8558
O ×1 at 0.3674 0.7648 0.9462
O ×1 at 0.3239 0.6844 0.8296
O ×1 at 0.7731 0.3202 0.1504
Volume 803.9 Å³ per formula unit, formation energy -6182 kJ/mol

### CeMo6S8
Space group R-3 (No. 148), 45 atoms in the conventional cell
Cell: a = 9.047 Å, c = 11.489 Å
Ce ×3 at 0.6667 0.3333 0.3333
Mo ×18 at 0.8229 0.9827 0.4034
S ×18 at 0.9575 0.2923 0.4173
S ×6 at 0.0000 0.0000 0.2433
Volume 271.5 Å³ per formula unit, formation energy -1547 kJ/mol
Same arrangement of atoms: DyMo6Se8, NaMo6Se8, BiMo6S8, DyMo6S8

### CeMo6Se8
Space group R-3 (No. 148), 45 atoms in the conventional cell
Cell: a = 9.394 Å, c = 11.970 Å
Ce ×3 at 0.6667 0.3333 0.3333
Mo ×18 at 0.3165 0.4948 0.2599
Se ×18 at 0.2919 0.3279 0.0841
Se ×6 at 0.3333 0.6667 0.9085
Volume 305.0 Å³ per formula unit, formation energy -1249 kJ/mol
Same arrangement of atoms: PbMo6S8, LaMo6S8, SmMo6S8, NaMo6Se8

### CeN
Space group Fm-3m (No. 225), 8 atoms in the conventional cell
Cell: a = 5.020 Å
Ce ×4 at 0.5000 0.5000 0.5000
N ×4 at 0.0000 0.0000 0.0000
Volume 31.6 Å³ per formula unit, formation energy -308 kJ/mol
Same arrangement of atoms: PuS, SiC, NaF, PtO